Crystal structures (calculated, ±5 kJ/mol per atom)

Li4Co3Cr2Sn3O16
Space group Cm (No. 8), 56 atoms in the conventional cell
Cell: a = 10.192 Å, b = 5.899 Å, c = 9.206 Å, β = 90.56 °
Li ×2 at 0.8368 0.5000 0.8757; neighbours 4 O at 1.88–2.04 Å
Li ×2 at 0.6176 0.5000 0.9638; neighbours 6 O at 1.79–2.36 Å
Li ×2 at 0.5089 0.5000 0.5053; neighbours 4 O at 1.72–1.95 Å
Li ×2 at 0.1558 0.5000 0.3999; neighbours 4 O at 1.92–2.00 Å
Cr ×2 at 0.8223 0.5000 0.4965; neighbours 6 O at 1.84–2.06 Å
Cr ×2 at 0.1567 0.5000 0.9849; neighbours 6 O at 1.97–2.01 Å
Co ×2 at 0.6651 0.5000 0.2209; neighbours 6 O at 1.88–1.98 Å
Co ×4 at 0.0811 0.2581 0.7134; neighbours 6 O at 1.89–2.04 Å
Sn ×4 at 0.9112 0.2506 0.2082; neighbours 6 O at 2.01–2.11 Å
Sn ×2 at 0.3287 0.5000 0.7188; neighbours 6 O at 2.00–2.08 Å
O ×4 at 0.9179 0.2524 0.5963; neighbours 1 Li at 1.95 Å, 1 Co at 1.97 Å, 1 Cr at 1.98 Å, 1 Sn at 2.08 Å
O ×2 at 0.9725 0.5000 0.3491; neighbours 1 Li at 1.92 Å, 2 Sn at 2.05 Å, 1 Cr at 2.06 Å
O ×2 at 0.8165 0.5000 0.0964; neighbours 1 Co at 1.93 Å, 2 Sn at 2.03 Å, 2 Li at 2.04–2.36 Å
O ×2 at 0.5040 0.5000 0.3184; neighbours 1 Li at 1.72 Å, 1 Co at 1.88 Å, 2 Sn at 2.02 Å
O ×2 at 0.5069 0.5000 0.8111; neighbours 1 Li at 1.79 Å, 2 Co at 1.93 Å, 1 Sn at 2.00 Å
O ×4 at 0.7502 0.2865 0.3479; neighbours 1 Co at 1.92 Å, 1 Cr at 1.99 Å, 1 Li at 2.00 Å, 1 Sn at 2.11 Å
O ×2 at 0.3213 0.5000 0.0983; neighbours 1 Cr at 1.97 Å, 2 Sn at 2.01 Å
O ×2 at 0.6720 0.5000 0.6058; neighbours 1 Cr at 1.84 Å, 1 Li at 1.89 Å, 2 Co at 2.04 Å
O ×4 at 0.2275 0.2691 0.8452; neighbours 1 Co at 1.92 Å, 2 Li at 1.96–2.23 Å, 1 Cr at 2.01 Å, 1 Sn at 2.07 Å
O ×2 at 0.1558 0.5000 0.6084; neighbours 2 Co at 1.89 Å, 1 Li at 1.92 Å, 1 Sn at 2.03 Å
O ×4 at 0.0834 0.2409 0.1007; neighbours 1 Li at 1.93 Å, 1 Co at 1.98 Å, 1 Cr at 2.01 Å, 1 Sn at 2.02 Å
O ×2 at 0.0165 0.5000 0.8312; neighbours 1 Li at 1.88 Å, 2 Co at 1.91 Å, 1 Cr at 2.00 Å
Volume 276.7 Å³ per formula unit, formation energy -5075 kJ/mol

Sm2Fe13Al4
Space group R3m (No. 160), 57 atoms in the conventional cell
Cell: a = 8.556 Å, c = 12.748 Å
Sm ×3 at 0.0000 0.0000 0.3452; neighbours 16 Fe at 3.04–3.31 Å, 3 Al at 3.31 Å, 4 Sm at 3.94–4.95 Å
Sm ×3 at 0.0000 0.0000 0.6546; neighbours 15 Fe at 3.03–3.29 Å, 4 Al at 3.26–3.41 Å, 4 Sm at 3.94–4.95 Å
Al ×3 at 0.0000 0.0000 0.9107; neighbours 10 Fe at 2.40–2.76 Å, 3 Al at 2.73 Å, 1 Sm at 3.26 Å
Al ×9 at 0.8379 0.6758 0.1662; neighbours 9 Fe at 2.46–2.55 Å, 1 Al at 2.73 Å, 2 Sm at 3.31–3.41 Å
Fe ×18 at 0.0398 0.6675 0.6657; neighbours 3 Al at 2.48–2.76 Å, 8 Fe at 2.50–3.53 Å, 2 Sm at 3.03 Å
Fe ×9 at 0.1663 0.3326 0.4907; neighbours 6 Fe at 2.46–2.68 Å, 3 Al at 2.51–2.71 Å, 3 Sm at 3.08–3.29 Å
Fe ×9 at 0.8356 0.6713 0.5086; neighbours 2 Al at 2.46 Å, 7 Fe at 2.46–2.69 Å, 3 Sm at 3.07–3.31 Å
Fe ×3 at 0.0000 0.0000 0.0989; neighbours 4 Al at 2.40–2.55 Å, 9 Fe at 2.69–2.82 Å, 1 Sm at 3.14 Å
Volume 269.4 Å³ per formula unit, formation energy -151 kJ/mol

MgNiPO5
Space group Cc (No. 9), 32 atoms in the conventional cell
Cell: a = 6.630 Å, b = 8.087 Å, c = 6.660 Å, β = 113.84 °
Mg ×4 at 0.5592 0.8248 0.8003; neighbours 5 O at 1.95–2.20 Å
Ni ×4 at 0.5009 0.4936 0.5010; neighbours 6 O at 1.82–2.06 Å
P ×4 at 0.4877 0.1586 0.7483; neighbours 4 O at 1.53 Å
O ×4 at 0.3902 0.2777 0.8657; neighbours 1 P at 1.54 Å, 1 Ni at 2.06 Å, 1 Mg at 2.09 Å
O ×4 at 0.5656 0.2560 0.5957; neighbours 1 P at 1.53 Å, 1 Ni at 2.01 Å, 1 Mg at 2.06 Å
O ×4 at 0.6761 0.9431 0.4169; neighbours 1 P at 1.54 Å, 1 Ni at 2.04 Å, 1 Mg at 2.06 Å
O ×4 at 0.3259 0.9790 0.1205; neighbours 1 P at 1.54 Å, 1 Ni at 1.98 Å, 1 Mg at 2.20 Å
O ×4 at 0.4909 0.4100 0.2440; neighbours 2 Ni at 1.82 Å, 1 Mg at 1.95 Å
Volume 81.7 Å³ per formula unit, formation energy -1705 kJ/mol